## Mixtures of solids and their lowest-energy products at 0 K (calculated)

Y2S3 + Sn: no products of lower energy found

MgO + Ti: no products of lower energy found

BaI2 + Ir: no products of lower energy found

HoBr3 + SrBr2: no products of lower energy found

MnSe + 2 Rb = Mn + Rb2Se
Formation energies (eV): MnSe −1.92; Rb 0.00; Mn 0.00; Rb2Se −3.75.
ΔE = 1×(0.00) + 1×(−3.75) − 1×(−1.92) − 2×(0.00) = −1.83 ± 0.15 eV

Eu2S3 + Hg = 2 EuS + HgS
Formation energies (eV): Eu2S3 −10.059; Hg 0.000; EuS −4.955; HgS −0.503.
ΔE = 2×(−4.955) + 1×(−0.503) − 1×(−10.059) − 1×(0.000) ≈ −0.35 ± 0.2 eV

---

IrI3 + In -> Ir + InI3   -1.60 ± 0.1 eV
3 SnSe2 + 4 Ga -> Sn + 4 GaSe + 2 SnSe   -3.77 ± 0.5 eV
CrI3 + FeI2: no products of lower energy found
SrCl2 + Au: no products of lower energy found
EuCl3 + CeCl3: no products of lower energy found
MnTe + Cu: no products of lower energy found
TlF + Pt: no products of lower energy found
Er2Te3 + MgTe: no products of lower energy found

---

ThO2 + CuO: no products of lower energy found
RuTe2 + Al2Te3: no products of lower energy found
Ag2O + Eu2O3 ⟶ 2 AgEuO2   -0.05 ± 0.13 eV
Sc2Te3 + Ce2Te3: no products of lower energy found